## Crystal structure (computed, ±0.03 eV per atom)

CeSe2
Space group P1 (No. 1), 48 atoms in the conventional cell
Cell: a = 8.761 Å, b = 11.787 Å, c = 16.105 Å, α = 102.30 °, β = 99.90 °, γ = 99.14 °
Ce ×1 at 0.7889 0.4413 0.4306; neighbours 8 Se at 2.98–3.42 Å
Ce ×1 at 0.0921 0.7168 0.6505; neighbours 7 Se at 2.93–3.26 Å
Ce ×1 at 0.1937 0.3000 0.3839; neighbours 6 Se at 2.88–3.44 Å
Ce ×1 at 0.5691 0.7289 0.5769; neighbours 7 Se at 2.89–3.20 Å
Ce ×1 at 0.2182 0.3227 0.6464; neighbours 9 Se at 2.91–3.32 Å
Ce ×1 at 0.9665 0.7235 0.3487; neighbours 8 Se at 2.89–3.82 Å
Ce ×1 at 0.5001 0.3671 0.8771; neighbours 7 Se at 2.91–3.69 Å
Ce ×1 at 0.6066 0.6063 0.1098; neighbours 7 Se at 2.88–3.15 Å
Ce ×1 at 0.7253 0.0227 0.3630; neighbours 8 Se at 2.94–3.18 Å
Ce ×1 at 0.3412 0.9919 0.5637; neighbours 8 Se at 2.81–2.99 Å
Ce ×1 at 0.7131 0.2489 0.6301; neighbours 7 Se at 2.91–3.43 Å
Ce ×1 at 0.3856 0.6529 0.3186; neighbours 8 Se at 2.92–3.27 Å
Ce ×1 at 0.8986 0.5490 0.8248; neighbours 8 Se at 2.91–3.22 Å
Ce ×1 at 0.9424 0.3779 0.1473; neighbours 8 Se at 2.90–3.87 Å
Ce ×1 at 0.5009 0.6764 0.7845; neighbours 7 Se at 2.85–3.26 Å
Ce ×1 at 0.4379 0.3144 0.1934; neighbours 7 Se at 2.87–3.95 Å
Se ×1 at 0.0622 0.4935 0.3339; neighbours 5 Ce at 2.91–3.22 Å
Se ×1 at 0.9243 0.4689 0.6360; neighbours 5 Ce at 2.91–3.32 Å
Se ×1 at 0.5445 0.2176 0.3555; neighbours 1 Se at 2.45 Å, 4 Ce at 2.99–3.44 Å
Se ×1 at 0.4144 0.8717 0.7068; neighbours 4 Ce at 2.98–3.04 Å
Se ×1 at 0.4694 0.4971 0.4341; neighbours 5 Ce at 2.94–3.95 Å
Se ×1 at 0.3090 0.5551 0.6141; neighbours 4 Ce at 2.90–3.04 Å
Se ×1 at 0.7215 0.2069 0.2533; neighbours 1 Se at 2.45 Å, 4 Ce at 3.07–3.48 Å
Se ×1 at 0.2154 0.7036 0.8504; neighbours 1 Se at 2.44 Å, 3 Ce at 2.92–3.26 Å
Se ×1 at 0.3975 0.2190 0.5131; neighbours 4 Ce at 2.92–3.04 Å
Se ×1 at 0.8410 0.7033 0.5007; neighbours 4 Ce at 2.89–2.98 Å
Se ×1 at 0.1211 0.2013 0.1989; neighbours 3 Ce at 2.88–2.97 Å
Se ×1 at 0.8088 0.7485 0.7394; neighbours 4 Ce at 2.96–3.10 Å
Se ×1 at 0.1474 0.2227 0.7939; neighbours 1 Se at 2.41 Å, 2 Ce at 2.98–3.19 Å
Se ×1 at 0.8186 0.8514 0.2192; neighbours 1 Se at 2.42 Å, 3 Ce at 3.05–3.15 Å
Se ×1 at 0.9440 0.2498 0.4782; neighbours 5 Ce at 2.92–3.43 Å
Se ×1 at 0.2478 0.7449 0.4888; neighbours 5 Ce at 2.83–3.23 Å
Se ×1 at 0.4538 0.1652 0.7255; neighbours 4 Ce at 2.85–3.26 Å
Se ×1 at 0.5358 0.8273 0.2074; neighbours 1 Se at 2.42 Å, 3 Ce at 2.96–3.27 Å
Se ×1 at 0.0556 0.0443 0.6018; neighbours 1 Se at 2.40 Å, 2 Ce at 2.81–3.24 Å
Se ×1 at 0.0358 0.9780 0.4481; neighbours 1 Se at 2.40 Å, 3 Ce at 2.95–3.01 Å
Se ×1 at 0.5793 0.4402 0.7254; neighbours 5 Ce at 2.91–3.17 Å
Se ×1 at 0.2881 0.4963 0.1434; neighbours 4 Ce at 2.87–3.14 Å
Se ×1 at 0.5916 0.3330 0.0521; neighbours 4 Ce at 2.87–3.13 Å
Se ×1 at 0.6509 0.6250 0.9395; neighbours 4 Ce at 2.85–3.20 Å
Se ×1 at 0.2274 0.4945 0.8327; neighbours 1 Se at 2.44 Å, 4 Ce at 3.04–3.26 Å
Se ×1 at 0.6750 0.5425 0.2760; neighbours 6 Ce at 2.92–3.87 Å
Se ×1 at 0.6588 0.9879 0.5450; neighbours 4 Ce at 2.86–3.20 Å
Se ×1 at 0.4118 0.9206 0.3868; neighbours 1 Se at 2.42 Å, 3 Ce at 2.94–3.07 Å
Se ×1 at 0.8948 0.2714 0.8087; neighbours 1 Se at 2.41 Å, 2 Ce at 2.97–3.22 Å
Se ×1 at 0.2050 0.8272 0.2588; neighbours 1 Se at 2.42 Å, 2 Ce at 2.99 Å
Se ×1 at 0.9432 0.6055 0.1056; neighbours 1 Se at 2.45 Å, 3 Ce at 2.90–3.82 Å
Se ×1 at 0.9265 0.4449 0.9774; neighbours 1 Se at 2.45 Å, 3 Ce at 2.96–3.69 Å
Volume 98.0 Å³ per formula unit, formation energy -5.05 eV per formula unit